# Relaxed crystal structures (computed, ±0.03 eV per atom)

### CaLaMn2O6
Space group P2_1/m (No. 11), 20 atoms in the conventional cell
Cell: a = 5.373 Å, b = 7.658 Å, c = 5.386 Å, β = 90.15 °
Ca ×2 at 0.0238 0.7500 0.9961
La ×2 at 0.5199 0.7500 0.5041
Mn ×2 at 0.0000 0.0000 0.5000
Mn ×2 at 0.5000 0.0000 0.0000
O ×2 at 0.4728 0.7500 0.0506
O ×2 at 0.0109 0.7500 0.4367
O ×4 at 0.7770 0.5400 0.7759
O ×4 at 0.7186 0.4798 0.2820
Volume 110.8 Å³ per formula unit, formation energy -27.90 eV per formula unit

---

### CaLa2Mn3O9
Space group P2_1/c (No. 14), 60 atoms in the conventional cell
Cell: a = 13.327 Å, b = 5.424 Å, c = 9.395 Å, β = 90.07 °
Ca ×4 at 0.7532 0.9682 0.4961
La ×4 at 0.0894 0.9746 0.1656
La ×4 at 0.4128 0.9855 0.8343
Mn ×4 at 0.1671 0.0006 0.8352
Mn ×2 at 0.5000 0.0000 0.5000
Mn ×4 at 0.3331 0.9970 0.1709
Mn ×2 at 0.0000 0.0000 0.5000
O ×4 at 0.0810 0.2179 0.9453
O ×4 at 0.4234 0.2367 0.6148
O ×4 at 0.7518 0.2157 0.2822
O ×4 at 0.4372 0.7712 0.1023
O ×4 at 0.7667 0.7761 0.7569
O ×4 at 0.1053 0.7830 0.4297
O ×4 at 0.0622 0.5018 0.1879
O ×4 at 0.3931 0.5113 0.8600
O ×4 at 0.7327 0.5140 0.5135
Volume 169.8 Å³ per formula unit, formation energy -42.98 eV per formula unit

---

### Ca2LaMn2O7
Space group I4/mmm (No. 139), 24 atoms in the conventional cell
Cell: a = 3.805 Å, c = 19.306 Å
Ca ×4 at 0.5000 0.5000 0.8153
La ×2 at 0.0000 0.0000 0.5000
Mn ×4 at 0.0000 0.0000 0.8977
O ×2 at 0.5000 0.5000 0.5000
O ×4 at 0.5000 0.5000 0.6989
O ×8 at 0.5000 0.0000 0.5964
Volume 139.7 Å³ per formula unit, formation energy -34.42 eV per formula unit
Same arrangement of atoms: Sr2NdMn2O7, BaEu2Mn2O7, Sr2LaMn2O7, SrGd2Sc2O7

---

### CaLa3Mn4O12
Space group Pm (No. 6), 20 atoms in the conventional cell
Cell: a = 5.444 Å, b = 7.706 Å, c = 5.463 Å, β = 90.09 °
Ca ×1 at 0.4717 0.5000 0.5076
La ×1 at 0.9778 0.5000 0.9953
La ×1 at 0.5217 0.0000 0.4959
La ×1 at 0.0227 0.0000 0.0033
Mn ×2 at 0.0002 0.2535 0.4997
Mn ×2 at 0.5002 0.7462 0.0001
O ×2 at 0.2223 0.2770 0.7777
O ×2 at 0.7228 0.7124 0.7239
O ×2 at 0.7774 0.7814 0.2228
O ×2 at 0.2730 0.2117 0.2709
O ×1 at 0.0220 0.5000 0.4384
O ×1 at 0.5028 0.5000 0.0718
O ×1 at 0.9875 0.0000 0.5586
O ×1 at 0.5019 0.0000 0.9391
Volume 229.2 Å³ per formula unit, formation energy -57.97 eV per formula unit

---

### CaLa2MnO6
Space group R-3 (No. 148), 30 atoms in the conventional cell
Cell: a = 5.768 Å, c = 13.415 Å
Ca ×3 at 0.3333 0.6667 0.1667
La ×6 at 0.3333 0.6667 0.4245
Mn ×3 at 0.6667 0.3333 0.3333
O ×18 at 0.2350 0.9395 0.0813
Volume 128.8 Å³ per formula unit, formation energy -31.56 eV per formula unit
Same arrangement of atoms: ZnLa2TiO6, ZnNiLa2O6, ZnLa2MnO6

---

### CaLa2Mn3O9
Space group Pnma (No. 62), 60 atoms in the conventional cell
Cell: a = 16.284 Å, b = 7.663 Å, c = 5.439 Å
Ca ×4 at 0.1553 0.2500 0.0020
La ×4 at 0.4955 0.2500 0.9997
La ×4 at 0.8250 0.2500 0.0136
Mn ×8 at 0.1680 0.0011 0.4925
Mn ×4 at 0.5000 0.0000 0.5000
O ×8 at 0.2607 0.9619 0.7084
O ×8 at 0.5910 0.9704 0.7360
O ×8 at 0.9250 0.9685 0.7276
O ×4 at 0.9991 0.2500 0.9461
O ×4 at 0.3394 0.2500 0.9318
O ×4 at 0.6704 0.2500 0.9349
Volume 169.7 Å³ per formula unit, formation energy -43.00 eV per formula unit

---

### CaLaPrMnO6
Space group F-43m (No. 216), 40 atoms in the conventional cell
Cell: a = 7.940 Å
Ca ×4 at 0.0000 0.5000 0.0000
La ×4 at 0.2500 0.2500 0.2500
Pr ×4 at 0.7500 0.7500 0.7500
Mn ×4 at 0.0000 0.0000 0.0000
O ×24 at 0.7671 0.0000 0.0000
Volume 125.2 Å³ per formula unit, formation energy -29.81 eV per formula unit
Same arrangement of atoms: BaInFeWO6, KLaTiSnO6, NaEuHfNbO6, KPrInSbO6

---

### CaLaMnRuO6
Space group Pc (No. 7), 20 atoms in the conventional cell
Cell: a = 5.467 Å, b = 5.619 Å, c = 9.323 Å, β = 125.14 °
Ca ×2 at 0.2379 0.1946 0.7481
La ×2 at 0.7592 0.7050 0.7514
Mn ×2 at 0.5008 0.2484 0.5013
Ru ×2 at 0.0002 0.2497 0.9993
O ×2 at 0.3353 0.2238 0.2561
O ×2 at 0.1711 0.9561 0.9589
O ×2 at 0.7611 0.9521 0.5411
O ×2 at 0.2417 0.4439 0.9543
O ×2 at 0.8387 0.4530 0.5455
O ×2 at 0.6540 0.7275 0.2439
Volume 117.1 Å³ per formula unit, formation energy -24.83 eV per formula unit

# Crystal structures of CaLa2Mn3O9 (±10 kJ/mol)

1) P2_1/c, 169.8 Å³ per formula unit, relative energy 1.2 kJ/mol
   Ca: 10 O at 2.39–3.01 Å
   La: 12 O at 2.42–3.21 Å
   Mn: 6 O at 1.94–1.97 Å
   O: 2 Mn at 1.94–1.97 Å, 2 to 3 La at 2.42–3.21 Å, 0 to 2 Ca at 2.39–3.01 Å

2) Pnma, 169.7 Å³ per formula unit, relative energy 0.0 kJ/mol
   Ca: 10 O at 2.39–3.07 Å
   La: 12 O at 2.43–3.12 Å
   Mn: 6 O at 1.94–1.97 Å
   O: 2 Mn at 1.94–1.97 Å, 1 to 2 Ca at 2.39–3.07 Å, 2 to 3 La at 2.43–3.12 Å

3) P-3c1, 169.5 Å³ per formula unit, relative energy 3.2 kJ/mol
   Ca: 12 O at 2.38–3.07 Å
   La: 12 O at 2.44–3.01 Å
   Mn: 6 O at 1.94 Å
   O: 2 Mn at 1.94 Å, 2 to 3 La at 2.44–3.01 Å, 1 to 2 Ca at 2.38–3.07 Å

# Mixtures of solids and their lowest-energy products at 0 K

LaCl3 + UCl6: no products of lower energy found
TbN + HoN: no products of lower energy found
SnBr2 + Tc: no products of lower energy found
As2O3 + Rb2O → 2 RbAsO2   -350 ± 13 kJ/mol
ReS2 + Pm2S3: no products of lower energy found
IrCl3 + 3 Tl → Ir + 3 TlCl   -351 ± 13 kJ/mol
2 CrO3 + 3 Hf → 2 Cr + 3 HfO2   -2193 ± 20 kJ/mol
5 UF6 + 2 Ta → 2 TaF5 + 5 UF4   -2276 ± 70 kJ/mol

# M2LaCl5 in Pnma (No. 62): M = K, Rb and Cs (±3 kJ/mol per atom)

compound: K2LaCl5, Rb2LaCl5, Cs2LaCl5
a (Å): 12.595, 12.992, 13.544
b (Å): 8.772, 8.954, 9.176
c (Å): 7.929, 8.116, 8.405
volume per formula unit (Å³): 219.0, 236.0, 261.2
M–Cl distance (Å): 3.13, 3.23, 3.37
energy of formation (kJ/mol): -1971, -1982, -2000